Crystal structures (computed, machine-learned potential, ±3 kJ/mol per atom)

Ho2P4O13
Space group C2/c (No. 15), 76 atoms in the conventional cell
Cell: a = 11.731 Å, b = 6.716 Å, c = 12.832 Å, β = 106.64 °
Ho ×8 at 0.8104 0.4971 0.9512; neighbours 8 O at 2.20–2.59 Å
P ×8 at 0.7389 0.4887 0.6619; neighbours 4 O at 1.49–1.59 Å
P ×8 at 0.5097 0.3434 0.8656; neighbours 4 O at 1.48–1.59 Å
O ×8 at 0.6110 0.4827 0.8990; neighbours 1 P at 1.48 Å, 1 Ho at 2.24 Å
O ×8 at 0.6022 0.4809 0.6568; neighbours 2 P at 1.56–1.59 Å
O ×8 at 0.8081 0.4929 0.7790; neighbours 1 P at 1.49 Å, 1 Ho at 2.20 Å
O ×8 at 0.7521 0.6720 0.5970; neighbours 1 P at 1.52 Å, 2 Ho at 2.33–2.45 Å
O ×8 at 0.7644 0.3149 0.5966; neighbours 1 P at 1.52 Å, 2 Ho at 2.32–2.44 Å
O ×8 at 0.5039 0.1725 0.9410; neighbours 1 P at 1.52 Å, 2 Ho at 2.50–2.59 Å
O ×4 at 0.0000 0.7469 0.7500; neighbours 2 P at 1.59 Å
Volume 242.2 Å³ per formula unit, formation energy -5511 kJ/mol

---

HoP3O9
Space group P2_1/c (No. 14), 156 atoms in the conventional cell
Cell: a = 11.246 Å, b = 19.946 Å, c = 10.049 Å, β = 97.58 °
Ho ×4 at 0.4982 0.8222 0.0291; neighbours 6 O at 2.23–2.27 Å
Ho ×4 at 0.0002 0.3464 0.4805; neighbours 6 O at 2.21–2.24 Å
Ho ×2 at 0.5000 0.0000 0.5000; neighbours 6 O at 2.23–2.25 Å
Ho ×2 at 0.0000 0.0000 0.5000; neighbours 6 O at 2.22 Å
P ×4 at 0.7263 0.4488 0.4654; neighbours 4 O at 1.48–1.59 Å
P ×4 at 0.1828 0.4597 0.3189; neighbours 4 O at 1.48–1.59 Å
P ×4 at 0.6544 0.6260 0.8235; neighbours 4 O at 1.48–1.59 Å
P ×4 at 0.7626 0.7271 0.0094; neighbours 4 O at 1.48–1.59 Å
P ×4 at 0.8543 0.8820 0.6917; neighbours 4 O at 1.48–1.59 Å
P ×4 at 0.6395 0.9330 0.8089; neighbours 4 O at 1.48–1.59 Å
P ×4 at 0.3209 0.7922 0.6982; neighbours 4 O at 1.48–1.58 Å
P ×4 at 0.8680 0.2223 0.6741; neighbours 4 O at 1.48–1.60 Å
P ×4 at 0.7539 0.1118 0.5245; neighbours 4 O at 1.48–1.59 Å
O ×4 at 0.6098 0.4135 0.4425; neighbours 1 P at 1.48 Å, 1 Ho at 2.23 Å
O ×4 at 0.8374 0.4095 0.4612; neighbours 1 P at 1.48 Å, 1 Ho at 2.21 Å
O ×4 at 0.1223 0.4873 0.1911; neighbours 1 P at 1.48 Å, 1 Ho at 2.22 Å
O ×4 at 0.1078 0.4305 0.4148; neighbours 1 P at 1.48 Å, 1 Ho at 2.22 Å
O ×4 at 0.6226 0.5746 0.9192; neighbours 1 P at 1.48 Å, 1 Ho at 2.25 Å
O ×4 at 0.5575 0.6677 0.7514; neighbours 1 P at 1.48 Å, 1 Ho at 2.25 Å
O ×4 at 0.6386 0.7397 0.0401; neighbours 1 P at 1.49 Å, 1 Ho at 2.27 Å
O ×4 at 0.8323 0.7859 0.9745; neighbours 1 P at 1.48 Å, 1 Ho at 2.23 Å
O ×4 at 0.8723 0.9320 0.5872; neighbours 1 P at 1.48 Å, 1 Ho at 2.24 Å
O ×4 at 0.9472 0.8802 0.8105; neighbours 1 P at 1.48 Å, 1 Ho at 2.21 Å
O ×4 at 0.6084 0.8951 0.9263; neighbours 1 P at 1.48 Å, 1 Ho at 2.25 Å
O ×4 at 0.5407 0.9579 0.7085; neighbours 1 P at 1.48 Å, 1 Ho at 2.25 Å
O ×4 at 0.2688 0.5150 0.3930; neighbours 2 P at 1.59 Å
O ×4 at 0.2787 0.4051 0.2913; neighbours 2 P at 1.58 Å
O ×4 at 0.7592 0.6728 0.8936; neighbours 2 P at 1.59 Å
O ×4 at 0.8438 0.8085 0.6305; neighbours 2 P at 1.59 Å
O ×4 at 0.7238 0.8880 0.7321; neighbours 2 P at 1.58 Å
O ×4 at 0.7290 0.5076 0.3594; neighbours 2 P at 1.59 Å
O ×4 at 0.4031 0.8068 0.8224; neighbours 1 P at 1.48 Å, 1 Ho at 2.23 Å
O ×4 at 0.3584 0.7421 0.6028; neighbours 1 P at 1.48 Å, 1 Ho at 2.23 Å
O ×4 at 0.9075 0.2578 0.5580; neighbours 1 P at 1.48 Å, 1 Ho at 2.24 Å
O ×4 at 0.9593 0.1849 0.7654; neighbours 1 P at 1.48 Å, 1 Ho at 2.24 Å
O ×4 at 0.6578 0.0665 0.5581; neighbours 1 P at 1.48 Å, 1 Ho at 2.23 Å
O ×4 at 0.8780 0.0858 0.5297; neighbours 1 P at 1.48 Å, 1 Ho at 2.24 Å
O ×4 at 0.1926 0.7739 0.7365; neighbours 2 P at 1.58 Å
O ×4 at 0.7569 0.1749 0.6219; neighbours 2 P at 1.59 Å
O ×4 at 0.2887 0.8603 0.6220; neighbours 2 P at 1.58 Å
Volume 186.2 Å³ per formula unit, formation energy -3567 kJ/mol